# Lowest-energy products of mixtures of solids, 0 K (calculated)

5 KF + 5 BiF3 ⟶ 2 K2BiF5 + KBi3F10
Formation energies (kcal/mol): KF -135.8; BiF3 -218.5; K2BiF5 -502.6; KBi3F10 -800.7.
ΔE = 2×(-502.6) + 1×(-800.7) − 5×(-135.8) − 5×(-218.5) ≈ -34 ± 5 kcal/mol

BiCl3 + Ti ⟶ Bi + TiCl3
Formation energies (kcal/mol): BiCl3 -93; Ti 0; Bi 0; TiCl3 -173.
ΔE = 1×(0) + 1×(-173) − 1×(-93) − 1×(0) = -80 ± 2 kcal/mol

CeF4 + AgF: no products of lower energy found

ThO2 + Zr: no products of lower energy found

# Coordination of K by F alone, 1074 crystal sites

neighbours  share
12          31%
6           17%
9           14%
8           14%
10          11%
7           5%
11          5%
other       4%

# Reaction energies between solids at 0 K

6 KF + Sc2Se3 ⟶ 3 K2Se + 2 ScF3   -14 ± 12 kcal/mol
6 AgCl + Y2O3 ⟶ 3 Ag2O + 2 YCl3   131 ± 7 kcal/mol
2 RbF + BaBr2 ⟶ 2 RbBr + BaF2   -31 ± 1.2 kcal/mol
Ga2S3 + Gd2O3 ⟶ Ga2O3 + Gd2S3   1 ± 5 kcal/mol
3 NaBr + GdN ⟶ Na3N + GdBr3   160 ± 6 kcal/mol
Na2S + 2 CsF ⟶ 2 NaF + Cs2S   -8 ± 4 kcal/mol
2 AlI3 + Ga2O3 ⟶ Al2O3 + 2 GaI3   -103 ± 5 kcal/mol
2 YBr3 + La2S3 ⟶ Y2S3 + 2 LaBr3   -18 ± 7 kcal/mol